## Crystal structures (calculated, machine-learned potential, ±0.03 eV/atom)

NaO2
Space group C2/m (No. 12), 6 atoms in the conventional cell
Cell: a = 5.819 Å, b = 4.169 Å, c = 3.885 Å, β = 123.61 °
Na ×2 at 0.5000 0.5000 0.0000
O ×4 at 0.5000 0.8397 0.5000
Volume 39.2 Å³ per formula unit, formation energy -0.865 eV/atom

Na2O2
Space group Pbcm (No. 57), 8 atoms in the conventional cell
Cell: a = 3.139 Å, b = 5.445 Å, c = 6.248 Å
Na ×4 at 0.2530 0.2500 0.0000
O ×4 at 0.7539 0.4169 0.2500
Volume 53.4 Å³ per formula unit, formation energy -0.796 eV/atom

NaOsO3
Space group R-3c (No. 167), 30 atoms in the conventional cell
Cell: a = 5.357 Å, c = 13.026 Å
Na ×6 at 0.6667 0.3333 0.0833
Os ×6 at 0.3333 0.6667 0.6667
O ×18 at 0.0000 0.4260 0.7500
Volume 53.9 Å³ per formula unit, formation energy -1.312 eV/atom

NaOsO3
Space group Pm-3m (No. 221), 5 atoms in the conventional cell
Cell: a = 3.825 Å
Na ×1 at 0.0000 0.0000 0.0000
Os ×1 at 0.5000 0.5000 0.5000
O ×3 at 0.0000 0.5000 0.5000
Volume 55.9 Å³ per formula unit, formation energy -1.281 eV/atom

NaOsO3
Space group Pnma (No. 62), 20 atoms in the conventional cell
Cell: a = 5.349 Å, b = 7.539 Å, c = 5.298 Å
Na ×4 at 0.0365 0.2500 0.9922
Os ×4 at 0.0000 0.0000 0.5000
O ×4 at 0.4870 0.2500 0.0802
O ×8 at 0.2928 0.0407 0.7059
Volume 53.4 Å³ per formula unit, formation energy -1.319 eV/atom

Na2OsO7
Space group P2_1 (No. 4), 20 atoms in the conventional cell
Cell: a = 6.066 Å, b = 8.710 Å, c = 6.342 Å, β = 96.79 °
Na ×2 at 0.7583 0.3119 0.2839
Na ×2 at 0.9337 0.6896 0.1730
Os ×2 at 0.7517 0.5370 0.7185
O ×2 at 0.9407 0.6864 0.8079
O ×2 at 0.8140 0.3447 0.6444
O ×2 at 0.4726 0.5872 0.7084
O ×2 at 0.7774 0.4695 0.9889
O ×2 at 0.6399 0.9395 0.8382
O ×2 at 0.2215 0.0901 0.5495
O ×2 at 0.6580 0.0772 0.8494
Volume 166.4 Å³ per formula unit, formation energy -1.003 eV/atom

NaPO6
Space group P1 (No. 1), 32 atoms in the conventional cell
Cell: a = 7.385 Å, b = 7.604 Å, c = 11.320 Å, α = 102.05 °, β = 93.81 °, γ = 116.74 °
Na ×1 at 0.4341 0.4174 0.3545
Na ×1 at 0.5666 0.5956 0.6602
Na ×1 at 0.5969 0.0622 0.1549
Na ×1 at 0.3946 0.9521 0.8559
P ×1 at 0.1621 0.1056 0.0746
P ×1 at 0.8387 0.9231 0.9385
P ×1 at 0.4948 0.1341 0.4646
P ×1 at 0.5056 0.8780 0.5488
O ×1 at 0.4395 0.2866 0.5322
O ×1 at 0.5621 0.7256 0.4826
O ×1 at 0.3316 0.0609 0.0424
O ×1 at 0.6661 0.9634 0.9695
O ×1 at 0.8746 0.4598 0.1932
O ×1 at 0.1381 0.5553 0.8474
O ×1 at 0.9642 0.9247 0.3460
O ×1 at 0.0440 0.1079 0.6675
O ×1 at 0.1990 0.2618 0.1883
O ×1 at 0.8056 0.7684 0.8248
O ×1 at 0.5424 0.1540 0.3414
O ×1 at 0.4562 0.8590 0.6717
O ×1 at 0.0136 0.5543 0.1445
O ×1 at 0.9565 0.4381 0.8316
O ×1 at 0.8348 0.9694 0.3148
O ×1 at 0.1242 0.0021 0.6742
O ×1 at 0.6664 0.1113 0.5493
O ×1 at 0.3343 0.9001 0.4632
O ×1 at 0.0525 0.1357 0.9554
O ×1 at 0.9475 0.8944 0.0585
O ×1 at 0.0579 0.4458 0.4893
O ×1 at 0.9635 0.5349 0.5247
O ×1 at 0.5338 0.4677 0.9673
O ×1 at 0.4981 0.3511 0.8681
Volume 136.4 Å³ per formula unit, formation energy -1.497 eV/atom

NaPO3
Space group I4_1/a (No. 88), 80 atoms in the conventional cell, origin choice 2
Cell: a = 13.080 Å, c = 5.862 Å
Na ×16 at 0.8948 0.3381 0.3242
P ×16 at 0.6342 0.9267 0.9231
O ×16 at 0.4237 0.1638 0.1592
O ×16 at 0.2318 0.1488 0.6192
O ×16 at 0.6420 0.4984 0.2975
Volume 62.7 Å³ per formula unit, formation energy -2.528 eV/atom